Crystal structures (calculated, from a machine-learned potential, ±5 kJ/mol per atom)

### LiBSi2O6
Space group P2_1 (No. 4), 80 atoms in the conventional cell
Cell: a = 4.988 Å, b = 13.057 Å, c = 13.284 Å, β = 90.01 °
Li ×2 at 0.1024 0.6708 0.4606
Li ×2 at 0.1492 0.9451 0.2920
Li ×2 at 0.3373 0.4392 0.2273
Li ×2 at 0.4131 0.1577 0.0268
Si ×2 at 0.6673 0.3726 0.0231
Si ×2 at 0.5661 0.1432 0.3335
Si ×2 at 0.9225 0.7304 0.7719
Si ×2 at 0.7367 0.8773 0.4822
Si ×2 at 0.4973 0.2324 0.7316
Si ×2 at 0.2292 0.9649 0.5825
Si ×2 at 0.0083 0.6427 0.1675
Si ×2 at 0.8231 0.9616 0.0834
B ×2 at 0.3984 0.1676 0.5378
B ×2 at 0.8355 0.4370 0.2115
B ×2 at 0.9144 0.1676 0.0383
B ×2 at 0.6491 0.9405 0.2869
O ×2 at 0.3834 0.3812 0.9659
O ×2 at 0.6378 0.7255 0.7143
O ×2 at 0.8638 0.1687 0.2949
O ×2 at 0.2103 0.0830 0.5497
O ×2 at 0.2595 0.5764 0.9508
O ×2 at 0.1910 0.2058 0.7595
O ×2 at 0.2194 0.2555 0.5243
O ×2 at 0.4228 0.6796 0.3746
O ×2 at 0.0810 0.1605 0.9476
O ×2 at 0.1182 0.9337 0.0437
O ×2 at 0.0183 0.3500 0.2157
O ×2 at 0.4280 0.9027 0.5085
O ×2 at 0.1771 0.4298 0.6235
O ×2 at 0.7228 0.2522 0.0360
O ×2 at 0.3084 0.6871 0.1824
O ×2 at 0.0204 0.5238 0.1987
O ×2 at 0.1623 0.4491 0.7961
O ×2 at 0.0720 0.4208 0.4297
O ×2 at 0.4737 0.0305 0.2965
O ×2 at 0.3638 0.9280 0.8684
O ×2 at 0.4165 0.6528 0.5457
O ×2 at 0.4615 0.8548 0.2758
O ×2 at 0.6730 0.4488 0.3030
O ×2 at 0.1111 0.1759 0.1196
Volume 108.1 Å³ per formula unit, formation energy −2890 kJ/mol

### SrBeF4
Space group P2_1/c (No. 14), 24 atoms in the conventional cell
Cell: a = 5.304 Å, b = 8.159 Å, c = 8.527 Å, β = 127.65 °
Sr ×4 at 0.9672 0.3085 0.1676
Be ×4 at 0.5687 0.9534 0.8165
F ×4 at 0.7919 0.0886 0.3210
F ×4 at 0.5882 0.3771 0.3999
F ×4 at 0.2385 0.1809 0.0283
F ×4 at 0.3011 0.0442 0.3038
Volume 73.0 Å³ per formula unit, formation energy −2294 kJ/mol

### Dy6Nb4Al43
Space group P6_3/mcm (No. 193), 106 atoms in the conventional cell
Cell: a = 11.043 Å, c = 17.746 Å
Dy ×12 at 0.0000 0.4709 0.0959
Nb ×2 at 0.0000 0.0000 0.0000
Nb ×6 at 0.0000 0.2723 0.2500
Al ×12 at 0.5934 0.4447 0.2500
Al ×12 at 0.0000 0.8414 0.6152
Al ×12 at 0.4944 0.2472 0.0000
Al ×6 at 0.0000 0.8519 0.2500
Al ×8 at 0.6667 0.3333 0.1251
Al ×12 at 0.0000 0.7436 0.0296
Al ×24 at 0.3956 0.2365 0.1620
Volume 937.1 Å³ per formula unit, formation energy −1852 kJ/mol

### La7SmCr2Fe6O24
Space group P1 (No. 1), 40 atoms in the conventional cell
Cell: a = 7.787 Å, b = 7.806 Å, c = 7.815 Å, α = 90.53 °, β = 90.01 °, γ = 90.02 °
La ×1 at 0.0005 0.4754 0.2648
La ×1 at 0.5003 0.5246 0.2372
La ×1 at 0.0006 0.4847 0.7694
La ×1 at 0.5008 0.5144 0.7302
La ×1 at 0.4994 0.0140 0.2270
La ×1 at 0.9995 0.9805 0.7650
La ×1 at 0.4995 0.0213 0.7333
Sm ×1 at 0.9994 0.9816 0.2816
Cr ×1 at 0.2490 0.2483 0.4985
Cr ×1 at 0.7511 0.7497 0.4998
Fe ×1 at 0.7509 0.2491 0.0006
Fe ×1 at 0.2491 0.2491 0.0006
Fe ×1 at 0.7504 0.2484 0.4984
Fe ×1 at 0.7518 0.7522 0.0017
Fe ×1 at 0.2482 0.7523 0.0016
Fe ×1 at 0.2492 0.7496 0.5000
O ×1 at 0.7898 0.5008 0.0359
O ×1 at 0.2104 0.5004 0.0358
O ×1 at 0.7145 0.5007 0.4627
O ×1 at 0.2857 0.4972 0.4624
O ×1 at 0.7080 0.0008 0.9617
O ×1 at 0.2917 0.0014 0.9619
O ×1 at 0.7910 0.9972 0.5336
O ×1 at 0.2087 0.0010 0.5340
O ×1 at 0.7968 0.2061 0.2497
O ×1 at 0.2023 0.2056 0.2517
O ×1 at 0.7099 0.2844 0.7484
O ×1 at 0.2914 0.2854 0.7465
O ×1 at 0.7118 0.7881 0.2530
O ×1 at 0.2871 0.7873 0.2512
O ×1 at 0.7916 0.7149 0.7486
O ×1 at 0.2096 0.7161 0.7504
O ×1 at 0.0003 0.2244 0.9516
O ×1 at 0.4998 0.2816 0.0474
O ×1 at 0.0018 0.2914 0.5314
O ×1 at 0.4982 0.2070 0.4667
O ×1 at 0.9998 0.8052 0.0373
O ×1 at 0.5002 0.7071 0.9728
O ×1 at 0.9982 0.7242 0.4520
O ×1 at 0.5018 0.7761 0.5435
Volume 475.0 Å³ per formula unit, formation energy −11258 kJ/mol

### CsRb3Mo6O20
Space group P1 (No. 1), 30 atoms in the conventional cell
Cell: a = 8.270 Å, b = 8.376 Å, c = 8.401 Å, α = 63.23 °, β = 84.87 °, γ = 73.96 °
Cs ×1 at 0.6900 0.7717 0.9109
Rb ×1 at 0.1524 0.9762 0.7267
Rb ×1 at 0.8471 0.0223 0.2731
Rb ×1 at 0.3039 0.2360 0.0838
Mo ×1 at 0.4499 0.3018 0.5392
Mo ×1 at 0.5497 0.6976 0.4612
Mo ×1 at 0.0333 0.5637 0.6458
Mo ×1 at 0.9686 0.4365 0.3541
Mo ×1 at 0.7658 0.3394 0.8086
Mo ×1 at 0.2347 0.6604 0.1908
O ×1 at 0.4172 0.1274 0.7400
O ×1 at 0.5714 0.8810 0.2617
O ×1 at 0.2462 0.4681 0.6962
O ×1 at 0.7548 0.5340 0.3086
O ×1 at 0.6048 0.1898 0.4489
O ×1 at 0.3973 0.7981 0.5629
O ×1 at 0.7374 0.6331 0.6054
O ×1 at 0.2653 0.3657 0.3907
O ×1 at 0.5958 0.4022 0.6279
O ×1 at 0.4059 0.5954 0.3720
O ×1 at 0.9458 0.4086 0.8684
O ×1 at 0.0528 0.5942 0.1306
O ×1 at 0.9841 0.7707 0.6600
O ×1 at 0.0165 0.2325 0.3340
O ×1 at 0.8341 0.1031 0.8833
O ×1 at 0.1724 0.8970 0.1161
O ×1 at 0.6354 0.3615 0.9713
O ×1 at 0.3623 0.6335 0.0282
O ×1 at 0.9733 0.3488 0.6013
O ×1 at 0.0318 0.6498 0.3982
Volume 498.9 Å³ per formula unit, formation energy −6183 kJ/mol

### BiGeO3
Space group Pm-3m (No. 221), 5 atoms in the conventional cell
Cell: a = 3.862 Å
Ge ×1 at 0.5000 0.5000 0.5000
Bi ×1 at 0.0000 0.0000 0.0000
O ×3 at 0.5000 0.5000 0.0000
Volume 57.6 Å³ per formula unit, formation energy −573 kJ/mol

### K2CrMo6H19O32
Space group P-1 (No. 2), 120 atoms in the conventional cell
Cell: a = 10.551 Å, b = 10.810 Å, c = 12.298 Å, α = 100.53 °, β = 95.96 °, γ = 98.26 °
K: neighbours 8 to 9 O at 2.68–3.51 Å
Cr: neighbours 6 O at 1.96–1.98 Å
Mo: neighbours 6 O at 1.70–2.33 Å
H: neighbours 1 O at 0.96–1.04 Å
O: neighbours 0 to 2 H at 0.96–1.04 Å, 0 to 2 K at 2.68–3.51 Å, 0 to 2 Mo at 1.70–2.33 Å, 0 to 1 Cr at 1.96–1.98 Å
Volume 676.3 Å³ per formula unit, formation energy −8471 kJ/mol

### Rb5GdMo4O16
Space group P2/m (No. 10), 26 atoms in the conventional cell
Cell: a = 7.996 Å, b = 6.068 Å, c = 9.810 Å, β = 106.65 °
Rb ×2 at 0.3534 0.5000 0.7932
Rb ×2 at 0.9149 0.0000 0.3076
Rb ×1 at 0.5000 0.0000 0.5000
Gd ×1 at 0.0000 0.5000 0.0000
Mo ×2 at 0.3029 0.0000 0.0957
Mo ×2 at 0.7895 0.5000 0.6008
O ×2 at 0.5997 0.5000 0.6546
O ×2 at 0.2246 0.0000 0.2418
O ×4 at 0.2159 0.7555 0.9959
O ×4 at 0.7947 0.2684 0.4952
O ×2 at 0.5314 0.0000 0.1581
O ×2 at 0.9755 0.5000 0.7610
Volume 456.1 Å³ per formula unit, formation energy −5956 kJ/mol